Crystal structures of N2O (computed, from a machine-learned potential, ±7 meV/atom)

1) P2_13, 43.4 Å³ per formula unit, relative energy 0 meV/atom; a = 5.577 Å
   N (0.502, 0.498, 0.998): 1 N at 1.12 Å, 1 O at 1.18 Å
   N (0.386, 0.614, 0.114): 1 N at 1.12 Å
   O (0.625, 0.375, 0.875): 1 N at 1.18 Å

2) C2, 66.7 Å³ per formula unit, relative energy 654 meV/atom; a = 9.852 Å, b = 5.749 Å, c = 7.067 Å, β = 90.8 °
   N (0.695, 0.411, 0.688): 1 N at 1.10 Å
   N (0.947, 0.337, 0.025): 1 N at 1.10 Å
   N (0.857, 0.752, 0.357): 1 N at 1.10 Å
   O (0.146, 0.853, 0.165): no near neighbours
   O (0.000, 0.296, 0.500): no near neighbours

3) Pnma, 44.8 Å³ per formula unit, relative energy 16 meV/atom; a = 5.899 Å, b = 5.606 Å, c = 5.425 Å
   N (0.863, 0.750, 0.401): 1 N at 1.13 Å, 1 O at 1.19 Å
   N (0.367, 0.750, 0.892): 1 N at 1.13 Å
   O (0.860, 0.750, 0.182): 1 N at 1.19 Å

Crystal structures of P4N6O (±1.7 kcal/mol)

A) Pc, 139.9 Å³ per formula unit, relative energy 2.6 kcal/mol; a = 15.214 Å, b = 6.025 Å, c = 9.616 Å, β = 107.8 °
   P: 3 to 4 N at 1.52–1.70 Å, 0 to 1 P at 2.49–2.54 Å, 0 to 1 O at 1.57–1.64 Å
   N: 2 to 3 P at 1.52–1.70 Å
   O: 2 P at 1.57–1.64 Å
B) Pnnm, 141.7 Å³ per formula unit, relative energy 0.0 kcal/mol; a = 6.077 Å, b = 6.834 Å, c = 6.824 Å
   P: 3 to 4 N at 1.56–1.69 Å, 0 to 1 P at 2.53 Å, 0 to 1 O at 1.57 Å
   N: 2 to 3 P at 1.56–1.69 Å
   O: 2 P at 1.57 Å

Crystal structures of PNO3 (±3 kJ/mol)

A) Pccn, 81.7 Å³ per formula unit, relative energy 375.1 kJ/mol; a = 6.205 Å, b = 13.020 Å, c = 8.087 Å
   P: 2 O at 1.46 Å, 1 P at 2.26 Å
   N: 1 O at 1.14 Å
   O: 0 to 1 P at 1.46 Å, 0 to 1 N at 1.14 Å
B) P1, 70.2 Å³ per formula unit, relative energy 32.5 kJ/mol; a = 4.509 Å, b = 7.051 Å, c = 17.687 Å, α = 89.3 °, β = 88.5 °, γ = 87.2 °
   P: 4 O at 1.43–1.59 Å
   N: 1 N at 1.12–1.18 Å, 0 to 1 O at 1.19–1.54 Å
   O: 0 to 2 N at 1.19–1.54 Å, 0 to 2 P at 1.43–1.59 Å
C) P2_12_12_1, 69.6 Å³ per formula unit, relative energy 319.1 kJ/mol; a = 4.463 Å, b = 5.007 Å, c = 12.461 Å
   P: 4 O at 1.44–1.60 Å
   N: 1 O at 1.34 Å
   O: 1 to 2 P at 1.44–1.60 Å, 0 to 1 N at 1.34 Å
D) P1, 68.5 Å³ per formula unit, relative energy 0.0 kJ/mol; a = 4.526 Å, b = 6.765 Å, c = 17.921 Å, α = 89.9 °, β = 89.9 °, γ = 87.2 °
   P: 4 O at 1.43–1.59 Å
   N: 1 N at 1.13 Å, 0 to 1 O at 1.18 Å
   O: 0 to 1 N at 1.18 Å, 0 to 2 P at 1.43–1.59 Å
E) P-1, 80.1 Å³ per formula unit, relative energy 63.0 kJ/mol; a = 8.074 Å, b = 8.424 Å, c = 9.435 Å, α = 90.3 °, β = 92.6 °, γ = 90.0 °
   P: 4 O at 1.43–1.63 Å, 1 P at 2.34 Å
   N: 1 N at 1.10 Å
   O: 1 to 2 P at 1.43–1.63 Å, 0 to 1 O at 1.47 Å